## Mixtures of solids and their lowest-energy products at 0 K (computed, machine-learned potential)

PtS2 + Y2S3: no products of lower energy found
3 HgCl2 + 2 Fe ⟶ Hg + 2 FeCl2 + Hg2Cl2   -2.74 ± 0.2 eV
AgI + LiI: no products of lower energy found
5 ReO2 + 4 Nb ⟶ 5 Re + 2 Nb2O5   -16.64 ± 0.4 eV
3 SnCl2 + 2 Dy ⟶ 3 Sn + 2 DyCl3   -10.61 ± 0.2 eV
PbI2 + BiI3: no products of lower energy found
3 NbBr5 + 5 Dy ⟶ 3 Nb + 5 DyBr3   -24.12 ± 0.5 eV
3 MnO2 + 2 Fe ⟶ 2 MnO + MnFe2O4   -4.62 ± 0.2 eV

3 PtS2 + 2 U = Pt + 2 PtS + 2 US2   -896 ± 90 kJ/mol
6 Yb2Se3 + Mo = MoSe2 + 4 Yb3Se4   -143 ± 110 kJ/mol

PtS + CdS: no products of lower energy found
3 WBr4 + 4 La = 3 W + 4 LaBr3   -28.92 ± 0.4 eV